Crystal structures (calculated, from a machine-learned potential, ±3 kJ/mol per atom)

### LiBiSiO4
Space group Pna2_1 (No. 33), 56 atoms in the conventional cell
Cell: a = 7.741 Å, b = 18.430 Å, c = 4.885 Å
Li ×4 at 0.0318 0.9369 0.7328; neighbours 4 O at 1.89–2.02 Å
Li ×4 at 0.1523 0.3564 0.2331; neighbours 4 O at 1.94–2.12 Å
Si ×4 at 0.2611 0.6817 0.7137; neighbours 4 O at 1.61–1.65 Å
Si ×4 at 0.2426 0.9367 0.2257; neighbours 4 O at 1.60–1.66 Å
Bi ×4 at 0.0444 0.7755 0.2769; neighbours 6 O at 2.12–2.89 Å
Bi ×4 at 0.1851 0.5507 0.2973; neighbours 7 O at 2.27–2.92 Å
O ×4 at 0.0931 0.6356 0.6086; neighbours 1 Si at 1.64 Å, 1 Li at 2.00 Å, 1 Bi at 2.30 Å
O ×4 at 0.1064 0.9899 0.0745; neighbours 1 Si at 1.62 Å, 2 Li at 1.89–2.02 Å, 1 Bi at 2.39 Å
O ×4 at 0.0743 0.4664 0.5882; neighbours 1 Si at 1.66 Å, 2 Bi at 2.27 Å
O ×4 at 0.0666 0.1478 0.0603; neighbours 1 Si at 1.65 Å, 1 Li at 1.93 Å, 2 Bi at 2.16–2.92 Å
O ×4 at 0.2836 0.6779 0.0409; neighbours 1 Si at 1.61 Å, 3 Bi at 2.48–2.83 Å
O ×4 at 0.2504 0.9406 0.5528; neighbours 1 Si at 1.60 Å, 2 Li at 1.91–1.94 Å, 1 Bi at 2.41 Å
O ×4 at 0.2457 0.7649 0.5991; neighbours 1 Si at 1.64 Å, 1 Li at 1.97 Å, 2 Bi at 2.22–2.89 Å
O ×4 at 0.2150 0.8542 0.1117; neighbours 1 Si at 1.63 Å, 1 Li at 2.12 Å, 1 Bi at 2.12 Å
Volume 87.1 Å³ per formula unit, formation energy -1564 kJ/mol

---

### LiBiSiO4
Space group P6_3 (No. 173), 56 atoms in the conventional cell
Cell: a = 9.985 Å, c = 8.161 Å
Li ×6 at 0.8961 0.6734 0.1995; neighbours 4 O at 1.88–2.08 Å
Li ×2 at 0.6667 0.3333 0.7058; neighbours 4 O at 1.97–2.13 Å
Si ×6 at 0.8915 0.6850 0.8281; neighbours 4 O at 1.61–1.65 Å
Si ×2 at 0.6667 0.3333 0.2443; neighbours 4 O at 1.63 Å
Bi ×6 at 0.4979 0.4836 0.4749; neighbours 7 O at 2.23–2.78 Å
Bi ×2 at 0.0000 0.0000 0.5551; neighbours 6 O at 2.13–2.79 Å
O ×6 at 0.7293 0.6780 0.8584; neighbours 1 Si at 1.61 Å, 1 Li at 1.88 Å, 1 Bi at 2.23 Å
O ×6 at 0.8242 0.8225 0.2023; neighbours 1 Si at 1.63 Å, 1 Li at 1.95 Å, 1 Bi at 2.13 Å
O ×6 at 0.9946 0.7222 0.9939; neighbours 1 Si at 1.63 Å, 1 Li at 1.88 Å, 2 Bi at 2.35–2.79 Å
O ×6 at 0.4873 0.3510 0.7773; neighbours 1 Si at 1.65 Å, 1 Li at 1.97 Å, 2 Bi at 2.26–2.78 Å
O ×6 at 0.5554 0.3988 0.1821; neighbours 1 Si at 1.63 Å, 1 Li at 2.08 Å, 2 Bi at 2.27–2.69 Å
O ×2 at 0.6667 0.3333 0.4446; neighbours 1 Si at 1.63 Å, 1 Li at 2.13 Å, 3 Bi at 2.77 Å
Volume 88.1 Å³ per formula unit, formation energy -1532 kJ/mol

---

### LiBiSi2O6
Space group C2/c (No. 15), 40 atoms in the conventional cell
Cell: a = 9.967 Å, b = 9.118 Å, c = 5.222 Å, β = 105.61 °
Li ×4 at 0.0000 0.9086 0.2500; neighbours 6 O at 2.07–2.20 Å
Si ×8 at 0.7813 0.5927 0.2304; neighbours 4 O at 1.60–1.66 Å
Bi ×4 at 0.0000 0.2756 0.2500; neighbours 6 O at 2.13–2.91 Å
O ×8 at 0.6124 0.5972 0.1453; neighbours 1 Si at 1.62 Å, 2 Li at 2.07–2.20 Å, 1 Bi at 2.13 Å
O ×8 at 0.8582 0.7453 0.3222; neighbours 1 Si at 1.60 Å, 1 Li at 2.16 Å, 1 Bi at 2.31 Å
O ×8 at 0.8341 0.5217 0.9851; neighbours 2 Si at 1.64–1.66 Å, 1 Bi at 2.91 Å
Volume 114.3 Å³ per formula unit, formation energy -2492 kJ/mol

---

### LiBiSiO4
Space group Pna2_1 (No. 33), 28 atoms in the conventional cell
Cell: a = 10.302 Å, b = 7.245 Å, c = 4.800 Å
Li ×4 at 0.3438 0.0027 0.2396; neighbours 4 O at 1.94–1.98 Å
Si ×4 at 0.4134 0.7648 0.7480; neighbours 4 O at 1.60–1.66 Å
Bi ×4 at 0.3678 0.2522 0.7240; neighbours 5 O at 2.11–2.90 Å
O ×4 at 0.4343 0.2293 0.1378; neighbours 1 Si at 1.66 Å, 1 Li at 1.95 Å, 2 Bi at 2.11–2.90 Å
O ×4 at 0.4354 0.7839 0.0896; neighbours 1 Si at 1.66 Å, 1 Li at 1.98 Å, 1 Bi at 2.14 Å
O ×4 at 0.3347 0.5823 0.6678; neighbours 1 Si at 1.60 Å, 1 Li at 1.96 Å, 1 Bi at 2.43 Å
O ×4 at 0.3420 0.9499 0.6355; neighbours 1 Si at 1.62 Å, 1 Li at 1.94 Å, 1 Bi at 2.25 Å
Volume 89.6 Å³ per formula unit, formation energy -1513 kJ/mol

---

### LiSr3BiO6
Space group C2/c (No. 15), 44 atoms in the conventional cell
Cell: a = 9.480 Å, b = 9.877 Å, c = 6.838 Å, β = 93.39 °
Sr ×8 at 0.6765 0.5749 0.8966; neighbours 8 O at 2.44–2.95 Å
Sr ×4 at 0.0000 0.6040 0.2500; neighbours 8 O at 2.44–2.91 Å
Li ×4 at 0.0000 0.2483 0.2500; neighbours 6 O at 2.32–2.37 Å
Bi ×4 at 0.7500 0.2500 0.0000; neighbours 6 O at 2.08–2.09 Å
O ×8 at 0.9356 0.1468 0.9527; neighbours 1 Bi at 2.08 Å, 1 Li at 2.32 Å, 4 Sr at 2.44–2.91 Å
O ×8 at 0.2659 0.6872 0.2904; neighbours 1 Bi at 2.08 Å, 1 Li at 2.33 Å, 4 Sr at 2.44–2.95 Å
O ×8 at 0.8699 0.4211 0.0799; neighbours 1 Bi at 2.09 Å, 1 Li at 2.37 Å, 4 Sr at 2.44–2.92 Å
Volume 159.8 Å³ per formula unit, formation energy -2565 kJ/mol

---

### Li2BiTi3O8
Space group R-3m (No. 166), 42 atoms in the conventional cell
Cell: a = 5.924 Å, c = 17.001 Å
Li ×6 at 0.6667 0.3333 0.2424; neighbours 3 O at 1.88 Å
Ti ×9 at 0.0000 0.5000 0.0000; neighbours 6 O at 1.99 Å
Bi ×3 at 0.3333 0.6667 0.1667; neighbours 6 O at 2.34 Å
O ×18 at 0.4886 0.9771 0.2677; neighbours 1 Li at 1.88 Å, 2 Ti at 2.00 Å, 1 Bi at 2.34 Å
O ×6 at 0.0000 0.0000 0.2738; neighbours 3 Ti at 1.99 Å
Volume 172.2 Å³ per formula unit, formation energy -3552 kJ/mol

---

### LiBiTi2O6
Space group R3 (No. 146), 30 atoms in the conventional cell
Cell: a = 5.356 Å, c = 13.584 Å
Li ×3 at 0.6667 0.3333 0.0331; neighbours 6 O at 2.15–2.36 Å
Ti ×3 at 0.6667 0.3333 0.3206; neighbours 6 O at 1.85–2.11 Å
Ti ×3 at 0.3333 0.6667 0.1541; neighbours 6 O at 1.87–2.07 Å
Bi ×3 at 0.0000 0.0000 0.2170; neighbours 6 O at 2.31–2.40 Å
O ×9 at 0.4319 0.4407 0.2559; neighbours 2 Ti at 1.85–2.07 Å, 1 Li at 2.15 Å, 1 Bi at 2.40 Å
O ×9 at 0.0751 0.3215 0.0917; neighbours 2 Ti at 1.87–2.11 Å, 1 Bi at 2.31 Å, 1 Li at 2.36 Å
Volume 112.5 Å³ per formula unit, formation energy -2506 kJ/mol

---

### Li2Bi4Ti3O12
Space group P1 (No. 1), 42 atoms in the conventional cell
Cell: a = 5.862 Å, b = 6.011 Å, c = 16.616 Å, α = 88.49 °, β = 79.90 °, γ = 81.46 °
Li ×1 at 0.9633 0.7365 0.5966; neighbours 4 O at 1.95–1.99 Å
Li ×1 at 0.5400 0.2281 0.3972; neighbours 3 O at 1.94–2.05 Å
Li ×1 at 0.4420 0.7329 0.6037; neighbours 4 O at 1.95–2.46 Å
Li ×1 at 0.0596 0.2359 0.4034; neighbours 4 O at 1.94–2.00 Å
Ti ×1 at 0.3959 0.9880 0.2360; neighbours 6 O at 1.78–2.53 Å
Ti ×1 at 0.0204 0.4841 0.9993; neighbours 6 O at 1.72–2.78 Å
Ti ×1 at 0.6107 0.9588 0.7641; neighbours 5 O at 1.76–2.15 Å
Ti ×1 at 0.1312 0.4891 0.7640; neighbours 6 O at 1.78–2.52 Å
Ti ×1 at 0.8765 0.4586 0.2356; neighbours 5 O at 1.75–2.15 Å
Ti ×1 at 0.5196 0.9841 0.0007; neighbours 6 O at 1.72–2.78 Å
Bi ×1 at 0.2934 0.6858 0.4149; neighbours 3 O at 2.09–2.46 Å, 1 Bi at 2.90 Å
Bi ×1 at 0.9362 0.9268 0.1356; neighbours 7 O at 2.17–2.89 Å
Bi ×1 at 0.0389 0.9229 0.8807; neighbours 7 O at 2.13–2.84 Å
Bi ×1 at 0.4205 0.4224 0.1194; neighbours 7 O at 2.13–2.84 Å
Bi ×1 at 0.2050 0.1867 0.5863; neighbours 3 O at 2.10–2.46 Å, 1 Bi at 2.90 Å
Bi ×1 at 0.7939 0.7911 0.4166; neighbours 3 O at 2.10–2.39 Å, 1 Bi at 2.90 Å
Bi ×1 at 0.5721 0.4267 0.8642; neighbours 7 O at 2.17–2.89 Å
Bi ×1 at 0.7081 0.2921 0.5823; neighbours 3 O at 2.09–2.41 Å, 1 Bi at 2.90 Å
O ×1 at 0.7461 0.6365 0.5316; neighbours 2 Li at 1.97 Å, 2 Bi at 2.10–2.24 Å
O ×1 at 0.5401 0.0419 0.1122; neighbours 2 Ti at 1.92–2.12 Å, 2 Bi at 2.29–2.42 Å
O ×1 at 0.3958 0.7728 0.7802; neighbours 2 Ti at 1.79–2.52 Å, 2 Bi at 2.50–2.66 Å
O ×1 at 0.6770 0.2727 0.2199; neighbours 2 Ti at 1.79–2.53 Å, 2 Bi at 2.50–2.66 Å
O ×1 at 0.8252 0.7883 0.9913; neighbours 2 Ti at 1.98–2.02 Å, 2 Bi at 2.24–2.77 Å
O ×1 at 0.8912 0.7642 0.7929; neighbours 2 Ti at 1.99–2.02 Å, 1 Bi at 2.13 Å
O ×1 at 0.1851 0.2631 0.2067; neighbours 2 Ti at 1.99–2.01 Å, 1 Bi at 2.13 Å
O ×1 at 0.1514 0.5424 0.8878; neighbours 2 Ti at 1.92–2.12 Å, 2 Bi at 2.29–2.43 Å
O ×1 at 0.9223 0.2944 0.7794; neighbours 1 Ti at 1.80 Å, 2 Bi at 2.32–2.84 Å
O ×1 at 0.7011 0.7749 0.2291; neighbours 2 Ti at 2.03 Å, 1 Bi at 2.17 Å
O ×1 at 0.6212 0.0632 0.8863; neighbours 2 Ti at 1.96–2.15 Å, 2 Bi at 2.19–2.46 Å
O ×1 at 0.3409 0.0436 0.3427; neighbours 1 Ti at 1.78 Å, 2 Li at 2.00–2.05 Å, 1 Bi at 2.46 Å
O ×1 at 0.2338 0.8498 0.5280; neighbours 2 Li at 1.95–1.98 Å, 2 Bi at 2.09–2.24 Å
O ×1 at 0.4294 0.2751 0.7709; neighbours 2 Ti at 2.03 Å, 1 Bi at 2.17 Å
O ×1 at 0.8223 0.3007 0.9975; neighbours 2 Ti at 1.72–2.78 Å, 2 Bi at 2.84–2.89 Å
O ×1 at 0.1832 0.5446 0.6575; neighbours 1 Ti at 1.78 Å, 2 Li at 1.99–2.09 Å, 1 Bi at 2.46 Å
O ×1 at 0.3199 0.8005 0.0025; neighbours 2 Ti at 1.72–2.78 Å, 2 Bi at 2.84–2.89 Å
O ×1 at 0.8732 0.4459 0.3413; neighbours 1 Ti at 1.75 Å, 1 Li at 1.94 Å, 1 Bi at 2.39 Å
O ×1 at 0.2598 0.3491 0.4728; neighbours 2 Li at 1.94–1.98 Å, 2 Bi at 2.10–2.24 Å
O ×1 at 0.0078 0.5632 0.1136; neighbours 2 Ti at 1.96–2.15 Å, 2 Bi at 2.19–2.46 Å
O ×1 at 0.2028 0.7933 0.2205; neighbours 1 Ti at 1.80 Å, 2 Bi at 2.33–2.83 Å
O ×1 at 0.7767 0.1366 0.4676; neighbours 2 Li at 1.97 Å, 2 Bi at 2.09–2.25 Å
O ×1 at 0.3164 0.2880 0.0087; neighbours 2 Ti at 1.98–2.02 Å, 2 Bi at 2.24–2.78 Å
O ×1 at 0.7101 0.9448 0.6582; neighbours 1 Ti at 1.76 Å, 2 Li at 1.95–2.46 Å, 1 Bi at 2.41 Å
Volume 285.0 Å³ per formula unit, formation energy -4307 kJ/mol